## Lowest-energy products of mixtures of solids, 0 K (computed)

Lu2O3 + Ca: no products of lower energy found

4 PCl3 + 7 Fe ⟶ 6 FeCl2 + FeP4
Formation energies (eV): PCl3 -3.31; Fe 0.00; FeCl2 -3.58; FeP4 -1.95.
ΔE = 6×(-3.58) + 1×(-1.95) − 4×(-3.31) − 7×(0.00) = -10.19 ± 0.5 eV

Cs2Te + Pr: no products of lower energy found

PBr3 + NaBr: no products of lower energy found

IrS2 + Na2S: no products of lower energy found

6 P2S3 + 3 Sm2S3 ⟶ 2 P + P4S3 + 6 SmPS4
Formation energies (eV): P2S3 -1.0534; Sm2S3 -11.9405; P 0.0000; P4S3 -1.1005; SmPS4 -7.5026.
ΔE = 2×(0.0000) + 1×(-1.1005) + 6×(-7.5026) − 6×(-1.0534) − 3×(-11.9405) ≈ -3.97 ± 1.4 eV

BaS + Lu2S3 ⟶ BaLu2S4   -66 ± 15 kJ/mol
Na2Se + Cd: no products of lower energy found
IrSe2 + La2Se3: no products of lower energy found

PdF2 + Be ⟶ Pd + BeF2   -161 ± 1.8 kcal/mol
CaCl2 + Ba ⟶ Ca + BaCl2   -15 ± 1.8 kcal/mol
B2S3 + 2 In ⟶ 2 B + In2S3   -19 ± 6 kcal/mol
TlCl3 + NaCl: no products of lower energy found
NdCl3 + U: no products of lower energy found
CrI3 + Tm ⟶ Cr + TmI3   -82 ± 2 kcal/mol